Relaxed crystal structures (computed, machine-learned potential, ±0.05 eV per atom)

### YBi15O24
Space group Pm (No. 6), 40 atoms in the conventional cell
Cell: a = 7.750 Å, b = 7.604 Å, c = 11.205 Å, β = 91.11 °
Y ×1 at 0.7113 0.0000 0.1082; neighbours 6 O at 2.10–2.42 Å
Bi ×1 at 0.2347 0.0000 0.1315; neighbours 5 O at 2.04–2.77 Å
Bi ×1 at 0.7439 0.0000 0.6206; neighbours 6 O at 2.09–2.71 Å
Bi ×1 at 0.2550 0.0000 0.6181; neighbours 6 O at 2.09–2.70 Å
Bi ×2 at 0.4862 0.7527 0.3697; neighbours 5 O at 2.08–2.66 Å
Bi ×2 at 0.5053 0.7501 0.8723; neighbours 6 O at 2.08–2.73 Å
Bi ×2 at 0.9832 0.7520 0.3771; neighbours 6 O at 2.08–2.92 Å
Bi ×2 at 0.0057 0.7501 0.8781; neighbours 6 O at 2.07–2.73 Å
Bi ×1 at 0.7684 0.5000 0.1376; neighbours 6 O at 2.08–2.53 Å
Bi ×1 at 0.7552 0.5000 0.6238; neighbours 6 O at 2.08–2.76 Å
Bi ×1 at 0.2467 0.5000 0.6342; neighbours 6 O at 2.08–2.72 Å
Bi ×1 at 0.2527 0.5000 0.1287; neighbours 6 O at 2.08–2.89 Å
O ×1 at 0.4789 0.0000 0.2022; neighbours 3 Bi at 2.04–2.66 Å, 1 Y at 2.10 Å
O ×1 at 0.4975 0.0000 0.4482; neighbours 4 Bi at 2.08–2.70 Å
O ×1 at 0.5007 0.0000 0.6982; neighbours 4 Bi at 2.09–2.72 Å
O ×1 at 0.5071 0.0000 0.9469; neighbours 2 Bi at 2.08 Å, 1 Y at 2.38 Å
O ×2 at 0.8148 0.7983 0.2333; neighbours 2 Bi at 2.08–2.53 Å, 1 Y at 2.22 Å
O ×2 at 0.8012 0.7982 0.7499; neighbours 4 Bi at 2.15–2.72 Å
O ×2 at 0.1991 0.7959 0.2586; neighbours 4 Bi at 2.13–2.72 Å
O ×2 at 0.2007 0.7996 0.7498; neighbours 4 Bi at 2.14–2.73 Å
O ×2 at 0.7084 0.7216 0.0035; neighbours 3 Bi at 2.14–2.73 Å, 1 Y at 2.42 Å
O ×2 at 0.7055 0.7001 0.4920; neighbours 4 Bi at 2.15–2.71 Å
O ×2 at 0.3072 0.7006 0.0015; neighbours 4 Bi at 2.14–2.77 Å
O ×2 at 0.3096 0.7021 0.5069; neighbours 4 Bi at 2.11–2.92 Å
O ×1 at 0.0026 0.5000 0.5541; neighbours 4 Bi at 2.08–2.76 Å
O ×1 at 0.0048 0.5000 0.0533; neighbours 4 Bi at 2.08–2.73 Å
O ×1 at 0.9848 0.5000 0.3043; neighbours 4 Bi at 2.08–2.89 Å
O ×1 at 0.0021 0.5000 0.8049; neighbours 4 Bi at 2.07–2.76 Å
Volume 660.2 Å³ per formula unit, formation energy -53.14 eV per formula unit

### Pb3Sb8S15
Space group C2/c (No. 15), 104 atoms in the conventional cell
Cell: a = 13.378 Å, b = 11.641 Å, c = 16.929 Å, β = 94.80 °
Sb ×8 at 0.0876 0.0522 0.9182; neighbours 4 S at 2.43–2.84 Å
Sb ×8 at 0.6398 0.7527 0.5590; neighbours 3 S at 2.48 Å
Sb ×8 at 0.3713 0.1342 0.9939; neighbours 3 S at 2.48–2.57 Å
Sb ×8 at 0.4094 0.1802 0.6559; neighbours 3 S at 2.42–2.51 Å
Pb ×8 at 0.8074 0.9296 0.8322; neighbours 7 S at 2.77–3.29 Å
Pb ×4 at 0.5000 0.8743 0.7500; neighbours 6 S at 2.80–3.34 Å
S ×4 at 0.5000 0.3191 0.7500; neighbours 2 Sb at 2.51 Å, 2 Pb at 3.29 Å
S ×8 at 0.5683 0.6331 0.6624; neighbours 2 Sb at 2.49–2.57 Å, 2 Pb at 2.89–3.34 Å
S ×8 at 0.4669 0.3652 0.9607; neighbours 2 Sb at 2.43–2.84 Å, 1 Pb at 3.01 Å
S ×8 at 0.6852 0.7437 0.8980; neighbours 2 Sb at 2.48–2.62 Å, 1 Pb at 2.98 Å
S ×8 at 0.5292 0.9184 0.5830; neighbours 2 Sb at 2.49–2.57 Å, 1 Pb at 2.93 Å
S ×8 at 0.7712 0.8202 0.6605; neighbours 2 Sb at 2.47 Å, 1 Pb at 3.17 Å
S ×8 at 0.2664 0.9717 0.0353; neighbours 1 Sb at 2.49 Å, 1 Pb at 2.77 Å
S ×8 at 0.3579 0.9504 0.2560; neighbours 1 Sb at 2.42 Å, 2 Pb at 2.80–2.92 Å
Volume 656.8 Å³ per formula unit, formation energy -9.30 eV per formula unit

### K2NiCPO7
Space group P2_1/m (No. 11), 24 atoms in the conventional cell
Cell: a = 5.268 Å, b = 6.878 Å, c = 9.339 Å, β = 91.63 °
K ×4 at 0.2537 0.5329 0.7451; neighbours 7 O at 2.52–2.87 Å
Ni ×2 at 0.7802 0.2500 0.6424; neighbours 6 O at 1.89–2.19 Å
P ×2 at 0.7227 0.7500 0.5712; neighbours 4 O at 1.53–1.57 Å
C ×2 at 0.7333 0.2500 0.8909; neighbours 3 O at 1.22–1.31 Å
O ×2 at 0.2920 0.7500 0.9798; neighbours 1 C at 1.22 Å, 2 K at 2.66 Å
O ×2 at 0.9483 0.2500 0.8247; neighbours 1 C at 1.31 Å, 1 Ni at 1.90 Å, 2 K at 2.64 Å
O ×2 at 0.5484 0.2500 0.7944; neighbours 1 C at 1.31 Å, 1 Ni at 1.90 Å, 2 K at 2.52 Å
O ×4 at 0.7718 0.9328 0.6615; neighbours 1 P at 1.53 Å, 1 Ni at 2.19 Å, 2 K at 2.65–2.87 Å
O ×2 at 0.1139 0.2500 0.5632; neighbours 1 P at 1.54 Å, 1 Ni at 1.93 Å, 2 K at 2.67 Å
O ×2 at 0.4357 0.7500 0.5231; neighbours 1 P at 1.57 Å, 1 Ni at 1.89 Å, 2 K at 2.75 Å
Volume 169.1 Å³ per formula unit, formation energy -23.26 eV per formula unit

### BaSrLaWO6
Space group P-1 (No. 2), 20 atoms in the conventional cell
Cell: a = 5.980 Å, b = 5.990 Å, c = 8.549 Å, α = 89.70 °, β = 89.32 °, γ = 89.94 °
Ba ×2 at 0.4962 0.4694 0.2473; neighbours 11 O at 2.64–3.63 Å
Sr ×2 at 0.0015 0.9632 0.2547; neighbours 8 O at 2.53–3.07 Å
La ×1 at 0.0000 0.5000 0.0000; neighbours 6 O at 2.34–2.42 Å
La ×1 at 0.5000 0.0000 0.5000; neighbours 6 O at 2.36–2.40 Å
W ×1 at 0.5000 0.0000 0.0000; neighbours 6 O at 1.94–2.01 Å
W ×1 at 0.0000 0.5000 0.5000; neighbours 6 O at 1.92–2.02 Å
O ×2 at 0.7642 0.8227 0.9543; neighbours 1 W at 1.94 Å, 1 La at 2.42 Å, 2 Sr at 2.59–3.07 Å, 2 Ba at 2.93–3.63 Å
O ×2 at 0.7341 0.3231 0.5242; neighbours 1 W at 1.92 Å, 1 La at 2.40 Å, 2 Ba at 2.69–2.91 Å, 1 Sr at 3.01 Å
O ×2 at 0.6869 0.2721 0.9677; neighbours 1 W at 1.99 Å, 1 La at 2.34 Å, 2 Ba at 2.64–2.89 Å, 1 Sr at 3.00 Å
O ×2 at 0.8222 0.7808 0.5448; neighbours 1 W at 2.02 Å, 1 La at 2.36 Å, 2 Sr at 2.54–2.90 Å, 1 Ba at 2.99 Å
O ×2 at 0.5821 0.9967 0.2278; neighbours 1 W at 2.01 Å, 1 La at 2.37 Å, 1 Sr at 2.53 Å, 2 Ba at 2.88–3.20 Å
O ×2 at 0.9379 0.5383 0.2712; neighbours 1 W at 2.01 Å, 1 La at 2.36 Å, 1 Sr at 2.58 Å, 2 Ba at 2.68–3.37 Å
Volume 153.1 Å³ per formula unit, formation energy -30.10 eV per formula unit

### SrFe2N2
Space group P-3m1 (No. 164), 5 atoms in the conventional cell
Cell: a = 3.439 Å, c = 6.184 Å
Sr ×1 at 0.0000 0.0000 0.5000; neighbours 6 N at 2.68 Å
Fe ×2 at 0.6667 0.3333 0.1168; neighbours 4 N at 2.02–2.07 Å, 3 Fe at 2.46 Å
N ×2 at 0.6667 0.3333 0.7904; neighbours 4 Fe at 2.02–2.07 Å, 3 Sr at 2.68 Å
Volume 63.4 Å³ per formula unit, formation energy -1.05 eV per formula unit

### Dy7Pt2Te2
Space group Imm2 (No. 44), 22 atoms in the conventional cell
Cell: a = 3.951 Å, b = 15.531 Å, c = 9.450 Å
Dy ×4 at 0.5000 0.8712 0.9163; neighbours 2 Pt at 2.85 Å, 3 Te at 3.08–3.16 Å, 10 Dy at 3.50–4.39 Å
Dy ×4 at 0.5000 0.6839 0.1243; neighbours 3 Pt at 2.86–3.09 Å, 1 Te at 3.15 Å, 10 Dy at 3.46–3.95 Å
Dy ×4 at 0.0000 0.1443 0.2635; neighbours 3 Pt at 2.90–3.67 Å, 2 Te at 3.13 Å, 11 Dy at 3.46–4.48 Å
Dy ×2 at 0.5000 0.0000 0.5023; neighbours 3 Te at 3.17–3.19 Å, 12 Dy at 3.66–4.39 Å, 2 Pt at 3.78 Å
Te ×2 at 0.0000 0.0000 0.7643; neighbours 8 Dy at 3.15–3.17 Å
Te ×2 at 0.5000 0.0000 0.1648; neighbours 7 Dy at 3.08–3.19 Å
Pt ×4 at 0.0000 0.2613 0.9256; neighbours 9 Dy at 2.85–3.78 Å
Volume 289.9 Å³ per formula unit, formation energy -12.03 eV per formula unit

### NaBaMg6
Space group Amm2 (No. 38), 16 atoms in the conventional cell
Cell: a = 5.237 Å, b = 6.516 Å, c = 13.527 Å
Ba ×2 at 0.0000 0.5000 0.1952; neighbours 2 Na at 3.32 Å, 10 Mg at 3.50–3.92 Å, 2 Ba at 5.24 Å
Na ×2 at 0.0000 0.0000 0.1494; neighbours 2 Ba at 3.32 Å, 8 Mg at 3.36–3.45 Å
Mg ×4 at 0.0000 0.2403 0.4298; neighbours 8 Mg at 3.13–3.42 Å, 1 Na at 3.42 Å, 2 Ba at 3.60–3.92 Å
Mg ×4 at 0.5000 0.7417 0.0563; neighbours 5 Mg at 3.07–3.37 Å, 2 Na at 3.36 Å, 2 Ba at 3.59 Å
Mg ×2 at 0.5000 0.0000 0.3160; neighbours 6 Mg at 3.33–3.42 Å, 2 Na at 3.45 Å
Mg ×2 at 0.5000 0.5000 0.3663; neighbours 8 Mg at 3.07–3.33 Å, 2 Ba at 3.50 Å
Volume 230.8 Å³ per formula unit, formation energy 0.81 eV per formula unit

### KGdNb6Cl18
Space group R3 (No. 146), 78 atoms in the conventional cell
Cell: a = 9.217 Å, c = 25.383 Å
K ×3 at 0.0000 0.0000 0.7214; neighbours 12 Cl at 3.38–3.53 Å
Gd ×3 at 0.0000 0.0000 0.9987; neighbours 6 Cl at 2.65–2.70 Å
Nb ×9 at 0.4687 0.1732 0.8801; neighbours 5 Cl at 2.44–2.63 Å, 1 Nb at 2.89 Å
Nb ×9 at 0.8647 0.4923 0.7869; neighbours 5 Cl at 2.44–2.65 Å, 1 Nb at 2.89 Å
Cl ×9 at 0.1176 0.7068 0.7270; neighbours 1 Nb at 2.65 Å, 1 Gd at 2.70 Å, 1 K at 3.38 Å
Cl ×9 at 0.2172 0.9637 0.9399; neighbours 1 Nb at 2.63 Å, 1 Gd at 2.65 Å
Cl ×9 at 0.6219 0.1009 0.9439; neighbours 2 Nb at 2.45 Å, 1 K at 3.43 Å
Cl ×9 at 0.7121 0.5659 0.7230; neighbours 2 Nb at 2.45 Å, 1 K at 3.53 Å
Cl ×9 at 0.3910 0.9119 0.8341; neighbours 2 Nb at 2.44 Å
Cl ×9 at 0.9433 0.7556 0.8327; neighbours 2 Nb at 2.45 Å, 1 K at 3.49 Å
Volume 622.5 Å³ per formula unit, formation energy -45.16 eV per formula unit